Mixtures of solids and their lowest-energy products at 0 K (computed, machine-learned potential)

AsF3 + HF: no products of lower energy found

PdSe2 + ReSe2: no products of lower energy found

DyF3 + Pd: no products of lower energy found

In2Se3 + 2 Tb → 2 In + Tb2Se3
Formation energies (kcal/mol): In2Se3 -76; Tb 0; In 0; Tb2Se3 -250.
ΔE = 2×(0) + 1×(-250) − 1×(-76) − 2×(0) = -174 ± 6 kcal/mol

Cr2S3 + 2 La → 2 Cr + La2S3
Formation energies (kcal/mol): Cr2S3 -106; La 0; Cr 0; La2S3 -287.
ΔE = 2×(0) + 1×(-287) − 1×(-106) − 2×(0) = -181 ± 6 kcal/mol

ErF3 + NbF5: no products of lower energy found

2 HgSe + Ru → 2 Hg + RuSe2
Formation energies (kcal/mol): HgSe -13; Ru 0; Hg 0; RuSe2 -39.
ΔE = 2×(0) + 1×(-39) − 2×(-13) − 1×(0) = -13 ± 4 kcal/mol

21 RuF4 + 12 Re → 17 Ru + 12 ReF6 + 4 RuF3
Formation energies (kcal/mol): RuF4 -189.8; Re 0.0; Ru 0.0; ReF6 -331.9; RuF3 -152.1.
ΔE = 17×(0.0) + 12×(-331.9) + 4×(-152.1) − 21×(-189.8) − 12×(0.0) ≈ -605 ± 18 kcal/mol

HgTe + W: no products of lower energy found

TcS2 + 2 Ca → Tc + 2 CaS
Formation energies (kcal/mol): TcS2 -47.70; Ca 0.00; Tc 0.00; CaS -113.58.
ΔE = 1×(0.00) + 2×(-113.58) − 1×(-47.70) − 2×(0.00) ≈ -179 ± 4 kcal/mol


3 AsF5 + 5 Ho → 3 As + 5 HoF3   -1121 ± 10 kcal/mol
EuSe + IrSe2: no products of lower energy found
GaCl3 + RbCl → RbGaCl4   -19 ± 1 kcal/mol


2 AsF5 + Tc -> 2 AsF3 + TcF4   -168 ± 20 kJ/mol
CaTe + UTe3: no products of lower energy found
8 Cs2S + 4 Co2S3 -> 2 Cs2S3 + Cs2Co3S4 + 5 Cs2CoS2   -392 ± 90 kJ/mol
2 MoF6 + 3 Ce -> Mo + 3 CeF3 + MoF3   -2805 ± 30 kJ/mol
Li2Se + ZnSe: no products of lower energy found
OsS2 + 2 Pt -> Os + 2 PtS   -19 ± 16 kJ/mol
RuCl3 + CCl3: no products of lower energy found
HgBr2 + CaBr2: no products of lower energy found


AsF5 + TlF3: no products of lower energy found
SmN + Sc → Sm + ScN   -0.96 ± 0.3 eV
ZnBr2 + W: no products of lower energy found